# Crystal structures (computed, from a machine-learned potential, ±0.05 eV per atom)

### Ta3MoCo2
Space group Fmm2 (No. 42), 24 atoms in the conventional cell
Cell: a = 4.906 Å, b = 8.634 Å, c = 8.502 Å
Ta ×4 at 0.0000 0.5000 0.3414
Ta ×8 at 0.5000 0.6609 0.4997
Co ×8 at 0.7500 0.7500 0.2497
Mo ×4 at 0.5000 0.5000 0.1597
Volume 90.0 Å³ per formula unit, formation energy -1.08 eV per formula unit

### TaMoCo6
Space group P-6m2 (No. 187), 8 atoms in the conventional cell
Cell: a = 5.125 Å, c = 4.110 Å
Ta ×1 at 0.6667 0.3333 0.5000
Co ×3 at 0.8418 0.1582 0.0000
Co ×3 at 0.1622 0.8378 0.5000
Mo ×1 at 0.3333 0.6667 0.0000
Volume 93.5 Å³ per formula unit, formation energy -1.06 eV per formula unit

### TaMoCo4
Space group P-3m1 (No. 164), 12 atoms in the conventional cell
Cell: a = 4.715 Å, c = 7.686 Å
Ta ×2 at 0.6667 0.3333 0.9251
Co ×1 at 0.0000 0.0000 0.5000
Co ×1 at 0.0000 0.0000 0.0000
Co ×6 at 0.8308 0.1692 0.2498
Mo ×2 at 0.3333 0.6667 0.4467
Volume 74.0 Å³ per formula unit, formation energy -0.65 eV per formula unit

### MoCoTe
Space group Pmmn (No. 59), 6 atoms in the conventional cell, origin choice 2
Cell: a = 3.226 Å, b = 4.741 Å, c = 6.705 Å
Co ×2 at 0.7500 0.2500 0.7276
Te ×2 at 0.2500 0.2500 0.4053
Mo ×2 at 0.2500 0.2500 0.0122
Volume 51.3 Å³ per formula unit, formation energy 1.21 eV per formula unit